Sc2W3O12 polymorphs (calculated, ±7 meV/atom)

A) P2/c, 202.2 Å³ per formula unit, energy above the lowest 0 meV/atom; a = 6.880 Å, b = 5.738 Å, c = 10.728 Å, β = 107.3 °
   Sc: 6 O at 2.04–2.21 Å
   W: 6 O at 1.76–2.14 Å
   O: 1 to 2 W at 1.76–2.14 Å, 0 to 2 Sc at 2.04–2.21 Å

B) Pbcn, 309.1 Å³ per formula unit, energy above the lowest 11 meV/atom; a = 13.297 Å, b = 9.601 Å, c = 9.685 Å
   Sc: 6 O at 2.06–2.11 Å
   W: 4 O at 1.77 Å
   O: 1 W at 1.77 Å, 1 Sc at 2.06–2.11 Å

* * *

Sc2ZnHg polymorphs

a) Fm-3m, 79.2 Å³ per formula unit, energy above the lowest 2 meV/atom; a = 6.818 Å
   Sc (0.250, 0.750, 0.250): 4 Hg at 2.95 Å, 4 Zn at 2.95 Å, 6 Sc at 3.41 Å
   Zn (0.500, 0.000, 0.000): 8 Sc at 2.95 Å
   Hg (0.000, 0.000, 0.000): 8 Sc at 2.95 Å

b) P4/mmm, 79.1 Å³ per formula unit, energy above the lowest 0 meV/atom; a = 4.782 Å, c = 3.460 Å
   Sc (0.500, 0.000, 0.500): 4 Hg at 2.95 Å, 4 Zn at 2.95 Å, 6 Sc at 3.38–3.46 Å
   Zn (0.000, 0.000, 0.000): 8 Sc at 2.95 Å
   Hg (0.500, 0.500, 0.000): 8 Sc at 2.95 Å